# Relaxed crystal structures (computed, machine-learned potential, ±5 kJ/mol per atom)

Mg14YTiO16
Space group P4/mmm (No. 123), 32 atoms in the conventional cell
Cell: a = 8.563 Å, c = 4.290 Å
Y ×1 at 0.5000 0.5000 0.0000; neighbours 6 O at 2.15–2.21 Å
Mg ×2 at 0.0000 0.5000 0.0000; neighbours 6 O at 2.03–2.15 Å
Mg ×4 at 0.7641 0.5000 0.5000; neighbours 6 O at 2.02–2.26 Å
Mg ×4 at 0.7529 0.0000 0.5000; neighbours 6 O at 2.12–2.17 Å
Mg ×4 at 0.7588 0.7588 0.0000; neighbours 6 O at 2.07–2.22 Å
Ti ×1 at 0.0000 0.0000 0.0000; neighbours 6 O at 2.15–2.25 Å
O ×4 at 0.5000 0.7579 0.0000; neighbours 5 Mg at 2.07–2.22 Å, 1 Y at 2.21 Å
O ×4 at 0.0000 0.7374 0.0000; neighbours 5 Mg at 2.03–2.15 Å, 1 Ti at 2.25 Å
O ×4 at 0.7486 0.7486 0.5000; neighbours 6 Mg at 2.13–2.15 Å
O ×1 at 0.5000 0.5000 0.5000; neighbours 2 Y at 2.15 Å, 4 Mg at 2.26 Å
O ×2 at 0.0000 0.5000 0.5000; neighbours 6 Mg at 2.02–2.17 Å
O ×1 at 0.0000 0.0000 0.5000; neighbours 4 Mg at 2.12 Å, 2 Ti at 2.15 Å
Volume 314.6 Å³ per formula unit, formation energy -9156 kJ/mol

SrPrMn2O6
Space group Pmn2_1 (No. 31), 20 atoms in the conventional cell
Cell: a = 7.629 Å, b = 5.407 Å, c = 5.433 Å
Sr ×2 at 0.0000 0.7371 0.4988; neighbours 12 O at 2.48–2.97 Å
Pr ×2 at 0.0000 0.2259 0.0057; neighbours 12 O at 2.40–3.11 Å
Mn ×4 at 0.2500 0.7480 0.0002; neighbours 6 O at 1.92–1.94 Å
O ×2 at 0.0000 0.2533 0.5651; neighbours 2 Mn at 1.94 Å, 2 Pr at 2.40–3.04 Å, 2 Sr at 2.64–2.81 Å
O ×2 at 0.0000 0.7602 0.9544; neighbours 2 Mn at 1.92 Å, 2 Sr at 2.48–2.96 Å, 2 Pr at 2.53–2.90 Å
O ×4 at 0.2176 0.4729 0.2229; neighbours 2 Mn at 1.93 Å, 2 Pr at 2.44–3.11 Å, 2 Sr at 2.65–2.72 Å
O ×4 at 0.7763 0.9848 0.2648; neighbours 2 Mn at 1.94 Å, 2 Sr at 2.51–2.97 Å, 2 Pr at 2.57–2.73 Å
Volume 112.0 Å³ per formula unit, formation energy -2687 kJ/mol

RbEu2I5
Space group P2_1/c (No. 14), 32 atoms in the conventional cell
Cell: a = 9.951 Å, b = 8.889 Å, c = 14.137 Å, β = 90.23 °
Rb ×4 at 0.4926 0.4463 0.6683; neighbours 9 I at 3.60–4.30 Å
Eu ×4 at 0.9976 0.4722 0.6798; neighbours 8 I at 3.33–3.50 Å
Eu ×4 at 0.7516 0.4246 0.9938; neighbours 7 I at 3.22–3.41 Å
I ×4 at 0.2297 0.6891 0.7819; neighbours 3 Eu at 3.33–3.43 Å, 2 Rb at 3.65–3.76 Å
I ×4 at 0.2175 0.3356 0.1830; neighbours 3 Eu at 3.30–3.50 Å, 2 Rb at 3.72–4.06 Å
I ×4 at 0.7842 0.4575 0.4976; neighbours 3 Eu at 3.33–3.41 Å, 2 Rb at 3.71–3.78 Å
I ×4 at 0.0427 0.3370 0.9019; neighbours 4 Eu at 3.27–3.46 Å
I ×4 at 0.4598 0.1759 0.4168; neighbours 2 Eu at 3.22–3.32 Å, 3 Rb at 3.60–4.30 Å
Volume 312.6 Å³ per formula unit, formation energy -1466 kJ/mol

Cd4Mo3WO16
Space group P-4 (No. 81), 24 atoms in the conventional cell
Cell: a = 5.143 Å, c = 11.099 Å
Cd ×2 at 0.5000 0.0000 0.2498; neighbours 8 O at 2.37–2.41 Å
Cd ×1 at 0.0000 0.0000 0.5000; neighbours 8 O at 2.38–2.40 Å
Cd ×1 at 0.5000 0.5000 0.0000; neighbours 8 O at 2.38–2.40 Å
Mo ×2 at 0.0000 0.5000 0.2498; neighbours 4 O at 1.78 Å
Mo ×1 at 0.5000 0.5000 0.5000; neighbours 4 O at 1.78 Å
W ×1 at 0.0000 0.0000 0.0000; neighbours 8 O at 1.79–2.81 Å
O ×4 at 0.8433 0.7434 0.3371; neighbours 1 Mo at 1.78 Å, 2 Cd at 2.38–2.41 Å
O ×4 at 0.3414 0.2430 0.8373; neighbours 1 Mo at 1.78 Å, 2 Cd at 2.38–2.40 Å, 1 W at 2.81 Å
O ×4 at 0.7447 0.6562 0.5869; neighbours 1 Mo at 1.78 Å, 2 Cd at 2.38–2.40 Å
O ×4 at 0.2457 0.1582 0.0876; neighbours 1 W at 1.79 Å, 2 Cd at 2.37–2.40 Å
Volume 293.6 Å³ per formula unit, formation energy -4390 kJ/mol

PrBN2
Space group R-3c (No. 167), 72 atoms in the conventional cell
Cell: a = 12.072 Å, c = 6.960 Å
Pr ×18 at 0.4543 0.0000 0.2500; neighbours 7 N at 2.49–2.67 Å
B ×18 at 0.5468 0.3333 0.0833; neighbours 3 N at 1.47 Å
N ×18 at 0.2421 0.2421 0.7500; neighbours 1 B at 1.48 Å, 5 Pr at 2.51–2.67 Å
N ×18 at 0.5437 0.2104 0.0833; neighbours 2 B at 1.47 Å, 2 Pr at 2.49 Å
Volume 48.8 Å³ per formula unit, formation energy -568 kJ/mol

MgV2P2O10
Space group C2/m (No. 12), 30 atoms in the conventional cell
Cell: a = 8.767 Å, b = 6.355 Å, c = 6.346 Å, β = 101.54 °
Mg ×2 at 0.5000 0.0000 0.0000; neighbours 6 O at 2.04–2.05 Å
V ×4 at 0.1715 0.0000 0.2065; neighbours 6 O at 1.60–2.32 Å
P ×4 at 0.2270 0.0000 0.7361; neighbours 4 O at 1.49–1.55 Å
O ×4 at 0.3560 0.0000 0.2183; neighbours 1 V at 1.60 Å, 1 Mg at 2.05 Å
O ×4 at 0.0991 0.0000 0.8738; neighbours 1 P at 1.55 Å, 2 V at 2.08–2.32 Å
O ×8 at 0.3418 0.8151 0.8055; neighbours 1 P at 1.55 Å, 1 V at 2.01 Å, 1 Mg at 2.04 Å
O ×4 at 0.8466 0.0000 0.4972; neighbours 1 P at 1.49 Å, 1 V at 1.92 Å
Volume 173.2 Å³ per formula unit, formation energy -3857 kJ/mol

Pb3BiP3O12
Space group Cc (No. 9), 76 atoms in the conventional cell
Cell: a = 10.339 Å, b = 14.601 Å, c = 8.940 Å, β = 125.25 °
Bi ×4 at 0.6709 0.8321 1.0000; neighbours 6 O at 2.19–2.53 Å
P ×4 at 0.6897 0.9382 0.3724; neighbours 4 O at 1.52–1.55 Å
P ×4 at 0.5582 0.3099 0.1299; neighbours 4 O at 1.53 Å
P ×4 at 0.2528 0.8704 0.7478; neighbours 4 O at 1.53–1.56 Å
Pb ×4 at 0.4221 0.9286 0.4948; neighbours 6 O at 2.34–2.69 Å
Pb ×4 at 0.3952 0.7521 0.1499; neighbours 6 O at 2.33–2.71 Å
Pb ×4 at 0.5034 0.5044 0.3553; neighbours 6 O at 2.34–2.73 Å
O ×4 at 0.7146 0.9274 0.2177; neighbours 1 P at 1.55 Å, 1 Bi at 2.22 Å, 1 Pb at 2.73 Å
O ×4 at 0.2357 0.8317 0.2593; neighbours 1 P at 1.54 Å, 2 Pb at 2.34–2.62 Å
O ×4 at 0.5634 0.8722 0.3448; neighbours 1 P at 1.52 Å, 2 Pb at 2.37–2.62 Å
O ×4 at 0.4588 0.3762 0.1602; neighbours 1 P at 1.55 Å, 1 Pb at 2.41 Å, 1 Bi at 2.53 Å
O ×4 at 0.2483 0.9033 0.5825; neighbours 1 P at 1.53 Å, 2 Pb at 2.37–2.60 Å
O ×4 at 0.6514 0.7167 0.1974; neighbours 1 P at 1.54 Å, 1 Pb at 2.48 Å, 1 Bi at 2.53 Å
O ×4 at 0.4252 0.8456 0.9101; neighbours 1 P at 1.56 Å, 1 Bi at 2.19 Å, 1 Pb at 2.71 Å
O ×4 at 0.1974 0.0533 0.3158; neighbours 1 P at 1.53 Å, 2 Pb at 2.34–2.64 Å
O ×4 at 0.5059 0.3197 0.9313; neighbours 1 P at 1.53 Å, 2 Pb at 2.33–2.65 Å
O ×4 at 0.6290 0.0377 0.3544; neighbours 1 P at 1.55 Å, 1 Bi at 2.20 Å, 1 Pb at 2.69 Å
O ×4 at 0.5307 0.2115 0.1695; neighbours 1 P at 1.55 Å, 1 Pb at 2.42 Å, 1 Bi at 2.51 Å
O ×4 at 0.8475 0.9235 0.5569; neighbours 1 P at 1.52 Å, 2 Pb at 2.42–2.65 Å
Volume 275.5 Å³ per formula unit, formation energy -3795 kJ/mol

Li2CoSi2O6
Space group Fdd2 (No. 43), 88 atoms in the conventional cell
Cell: a = 7.198 Å, b = 19.104 Å, c = 7.111 Å
Li ×16 at 0.5189 0.6669 0.2823; neighbours 4 O at 1.88–2.09 Å
Co ×8 at 0.5000 0.5000 0.2860; neighbours 4 O at 1.94–1.99 Å
Si ×16 at 0.4332 0.6680 0.7127; neighbours 4 O at 1.60–1.66 Å
O ×16 at 0.5220 0.7435 0.6799; neighbours 1 Si at 1.60 Å, 1 Li at 1.88 Å, 1 Co at 1.94 Å
O ×16 at 0.2743 0.6659 0.8722; neighbours 1 Si at 1.61 Å, 2 Li at 1.95 Å, 1 Co at 1.99 Å
O ×16 at 0.1015 0.6116 0.2609; neighbours 2 Si at 1.65 Å, 1 Li at 2.09 Å
Volume 122.2 Å³ per formula unit, formation energy -2829 kJ/mol


# Relaxed crystal structure (±0.03 eV per atom)

### MnPO4
Space group P-1 (No. 2), 36 atoms in the conventional cell
Cell: a = 8.307 Å, b = 8.357 Å, c = 8.394 Å, α = 60.76 °, β = 60.90 °, γ = 89.70 °
Mn ×1 at 0.0000 0.0000 0.0000; neighbours 6 O at 2.18–2.32 Å
Mn ×2 at 0.0713 0.3544 0.2894; neighbours 6 O at 1.87–2.21 Å
Mn ×2 at 0.5698 0.8571 0.2859; neighbours 6 O at 1.82–1.92 Å
Mn ×1 at 0.5000 0.5000 0.0000; neighbours 6 O at 2.11–2.23 Å
P ×2 at 0.2567 0.7555 0.7797; neighbours 4 O at 1.51–1.57 Å
P ×2 at 0.2512 0.0438 0.2034; neighbours 4 O at 1.49–1.56 Å
P ×2 at 0.2530 0.4630 0.4977; neighbours 4 O at 1.51–1.55 Å
O ×2 at 0.0700 0.8868 0.4035; neighbours 1 P at 1.49 Å, 1 Mn at 2.02 Å
O ×2 at 0.0685 0.4912 0.6338; neighbours 1 P at 1.51 Å, 1 Mn at 1.87 Å
O ×2 at 0.0657 0.7014 0.8104; neighbours 1 P at 1.51 Å, 1 Mn at 1.88 Å
O ×2 at 0.2442 0.9227 0.8168; neighbours 1 P at 1.57 Å, 2 Mn at 1.92–2.20 Å
O ×2 at 0.4315 0.8250 0.5522; neighbours 1 P at 1.52 Å, 1 Mn at 1.82 Å
O ×2 at 0.2845 0.5941 0.9459; neighbours 1 P at 1.51 Å, 2 Mn at 2.11–2.21 Å
O ×2 at 0.2461 0.0779 0.0055; neighbours 1 P at 1.56 Å, 2 Mn at 1.92–2.18 Å
O ×2 at 0.2655 0.2369 0.1843; neighbours 1 P at 1.54 Å, 2 Mn at 1.95–2.19 Å
O ×2 at 0.5646 0.3772 0.6229; neighbours 1 P at 1.52 Å, 1 Mn at 1.84 Å
O ×2 at 0.2632 0.4527 0.3153; neighbours 1 P at 1.54 Å, 2 Mn at 1.95–2.23 Å
O ×2 at 0.7521 0.7361 0.3346; neighbours 1 P at 1.55 Å, 2 Mn at 1.91–2.32 Å
O ×2 at 0.5609 0.9959 0.8221; neighbours 1 P at 1.53 Å, 1 Mn at 1.83 Å
Volume 70.5 Å³ per formula unit, formation energy -13.81 eV per formula unit